# Crystal structures (computed, ±0.05 eV per atom)

### MgCd3
Space group I4/mmm (No. 139), 8 atoms in the conventional cell
Cell: a = 4.383 Å, c = 8.695 Å
Mg ×2; neighbours 12 Cd at 3.09 Å
Cd ×2; neighbours 8 Cd at 3.09 Å, 4 Mg at 3.10 Å
Cd ×4; neighbours 8 Cd at 3.09 Å, 4 Mg at 3.09 Å
Volume 83.5 Å³ per formula unit, formation energy −0.15 eV per formula unit
Same arrangement of atoms: NaCa3, LiRh3, GdY3, Rb3Sm

### MgCd3
Space group Fm-3m (No. 225), 16 atoms in the conventional cell
Cell: a = 6.940 Å
Mg ×4; neighbours 14 Cd at 3.00–3.47 Å
Cd ×4; neighbours 8 Cd at 3.00 Å, 6 Mg at 3.47 Å
Cd ×8; neighbours 10 Cd at 3.00–3.47 Å, 4 Mg at 3.00 Å
Volume 83.6 Å³ per formula unit, formation energy 0.02 eV per formula unit
Same arrangement of atoms: WCu3, UAg3, Yb3Mn, MgZr3


# Crystal structure (±0.03 eV per atom)

MgCd2Mn4O8
Space group C2 (No. 5), 30 atoms in the conventional cell
Cell: a = 8.723 Å, b = 8.895 Å, c = 6.171 Å, β = 130.89 °
Mg ×2 at 0.5000 0.3418 0.5000
Mn ×4 at 0.4981 0.5578 0.2160
Mn ×4 at 0.2665 0.2458 0.7679
Cd ×2 at 0.5000 0.9243 0.0000
Cd ×2 at 0.5000 0.0300 0.5000
O ×4 at 0.8019 0.9583 0.8035
O ×4 at 0.4579 0.7742 0.2403
O ×4 at 0.4745 0.2206 0.7383
O ×4 at 0.1988 0.0225 0.6931
Volume 181.0 Å³ per formula unit, formation energy -27.19 eV per formula unit